# Crystal structures of CdC2N2 (computed, ±0.8 kcal/mol)

A) P-43m, 130.8 Å³ per formula unit, energy above the lowest 0.8 kcal/mol; a = 6.396 Å
   Cd (0.000, 0.000, 0.000): 4 N at 2.17 Å
   Cd (0.500, 0.500, 0.500): 4 C at 2.21 Å
   C (0.700, 0.300, 0.300): 1 N at 1.16 Å, 1 Cd at 2.21 Å
   N (0.195, 0.195, 0.805): 1 C at 1.16 Å, 1 Cd at 2.17 Å
B) P4_2nm, 130.1 Å³ per formula unit, energy above the lowest 0.0 kcal/mol; a = 6.522 Å, c = 6.119 Å
   Cd (0.500, 0.500, 0.268): 2 C at 2.18 Å, 2 N at 2.20 Å
   C (0.705, 0.295, 0.446): 1 N at 1.16 Å, 1 Cd at 2.18 Å
   N (0.312, 0.312, 0.045): 1 C at 1.16 Å, 1 Cd at 2.20 Å

---

# Crystal structures of CdC2N4S2I2 (±7 kJ/mol)

1) P2_1/c, 230.9 Å³ per formula unit, energy above the lowest 2.5 kJ/mol; a = 9.501 Å, b = 7.875 Å, c = 13.192 Å, β = 110.7 °
   Cd: 3 N at 2.30–2.59 Å, 2 S at 2.61–2.65 Å, 1 I at 3.04 Å
   C: 2 N at 1.18–1.31 Å
   S: 1 to 2 N at 1.72–1.79 Å, 0 to 2 Cd at 2.61–2.65 Å
   I: 1 I at 2.70 Å, 0 to 1 Cd at 3.04 Å
   N: 1 C at 1.18–1.31 Å, 0 to 1 S at 1.72–1.79 Å, 0 to 1 Cd at 2.30–2.59 Å
2) P1, 271.3 Å³ per formula unit, energy above the lowest 0.0 kJ/mol; a = 5.965 Å, b = 12.002 Å, c = 15.469 Å, α = 78.5 °, β = 89.7 °, γ = 89.6 °
   Cd: 2 N at 2.15–2.24 Å, 2 I at 2.78–2.80 Å
   C: 2 N at 1.17–1.30 Å
   S: 0 to 1 N at 1.59–1.69 Å, 0 to 2 S at 1.97–2.23 Å, 0 to 1 I at 2.40–2.47 Å
   I: 0 to 1 S at 2.40–2.47 Å, 0 to 2 Cd at 2.78–2.80 Å
   N: 1 C at 1.17–1.30 Å, 0 to 1 Cd at 2.15–2.24 Å, 0 to 1 S at 1.59–1.69 Å

---

# Crystal structures of CdC8N6 (±2 kcal/mol)

A) P31m, 258.5 Å³ per formula unit, energy above the lowest 8.9 kcal/mol
   Cd: 6 N at 2.31–2.33 Å
   C: 1 to 3 C at 1.40 Å, 0 to 1 N at 1.16 Å
   N: 1 C at 1.16 Å, 1 Cd at 2.31–2.33 Å
B) Pmna, 229.7 Å³ per formula unit, energy above the lowest 0.0 kcal/mol
   Cd: 6 N at 2.31–2.33 Å
   C: 0 to 1 N at 1.16 Å, 1 to 3 C at 1.40 Å
   N: 1 C at 1.16 Å, 1 Cd at 2.31–2.33 Å